Lowest-energy products of mixtures of solids, 0 K (computed, machine-learned potential)

WO2 + 2 Ba -> W + 2 BaO
Formation energies (eV): WO2 -6.15; Ba 0.00; W 0.00; BaO -5.73.
ΔE = 1×(0.00) + 2×(-5.73) − 1×(-6.15) − 2×(0.00) = -5.31 ± 0.1 eV

6 CuBr2 + 4 Ga -> Cu3Ga + 3 CuGaBr4
Formation energies (eV): CuBr2 -1.289; Ga 0.000; Cu3Ga -0.591; CuGaBr4 -5.152.
ΔE = 1×(-0.591) + 3×(-5.152) − 6×(-1.289) − 4×(0.000) ≈ -8.31 ± 0.4 eV

3 Rb2S + 2 Dy -> 5 Rb + DyS + RbDyS2
Formation energies (eV): Rb2S -3.636; Dy 0.000; Rb 0.000; DyS -4.579; RbDyS2 -8.617.
ΔE = 5×(0.000) + 1×(-4.579) + 1×(-8.617) − 3×(-3.636) − 2×(0.000) ≈ -2.29 ± 0.4 eV

SnTe + Bi: no products of lower energy found

RuSe2 + Lu2Se3: no products of lower energy found

YN + P3N5: no products of lower energy found

Fe2O3 + ZnO -> ZnFe2O4
Formation energies (eV): Fe2O3 -8.61; ZnO -3.65; ZnFe2O4 -12.38.
ΔE = 1×(-12.38) − 1×(-8.61) − 1×(-3.65) = -0.12 ± 0.12 eV

CaBr2 + TbBr3: no products of lower energy found

Sm2S3 + Dy -> DyS + 2 SmS
Formation energies (eV): Sm2S3 -11.940450; Dy 0.000000; DyS -4.579040; SmS -4.813220.
ΔE = 1×(-4.579040) + 2×(-4.813220) − 1×(-11.940450) − 1×(0.000000) ≈ -2.27 ± 0.2 eV

ThCl4 + Tl: no products of lower energy found

---

Reaction energies between solids at 0 K

3 WO3 + Pm2O3 = Pm2W3O12
Formation energies (kJ/mol): WO3 -851; Pm2O3 -1834; Pm2W3O12 -4584.
ΔE = 1×(-4584) − 3×(-851) − 1×(-1834) = -197 ± 30 kJ/mol

BaCl2 + 2 YCl3 = BaY2Cl8
Formation energies (kJ/mol): BaCl2 -865; YCl3 -1018; BaY2Cl8 -2850.
ΔE = 1×(-2850) − 1×(-865) − 2×(-1018) = 51 ± 8 kJ/mol

3 Na2Se + ZnSe = Na6ZnSe4
Formation energies (kJ/mol): Na2Se -367.1; ZnSe -178.1; Na6ZnSe4 -1294.8.
ΔE = 1×(-1294.8) − 3×(-367.1) − 1×(-178.1) ≈ -15 ± 30 kJ/mol

Al2Te3 + ZnTe = ZnAl2Te4
Formation energies (kJ/mol): Al2Te3 -272.78; ZnTe -117.17; ZnAl2Te4 -409.47.
ΔE = 1×(-409.47) − 1×(-272.78) − 1×(-117.17) ≈ -20 ± 20 kJ/mol

SbF5 + AsF3 = SbAsF8
Formation energies (kJ/mol): SbF5 -1347; AsF3 -869; SbAsF8 -2230.
ΔE = 1×(-2230) − 1×(-1347) − 1×(-869) = -14 ± 7 kJ/mol

UO3 + 3 Lu2O3 = Lu6UO12
Formation energies (kJ/mol): UO3 -1242.6; Lu2O3 -1917.4; Lu6UO12 -7141.6.
ΔE = 1×(-7141.6) − 1×(-1242.6) − 3×(-1917.4) ≈ -147 ± 30 kJ/mol

---

Polymorphs of W17O47 (±7 meV/atom)

A) P1, 861.3 Å³ per formula unit, relative energy 324 meV/atom; a = 3.765 Å, b = 12.241 Å, c = 18.695 Å, α = 90.2 °, β = 90.8 °, γ = 91.0 °
   W: 5 to 7 O at 1.68–2.77 Å, 0 to 2 W at 2.53–2.84 Å
   O: 0 to 3 W at 1.68–2.77 Å, 0 to 1 O at 1.20–1.27 Å
B) P2, 852.2 Å³ per formula unit, relative energy 0 meV/atom; a = 12.292 Å, b = 3.779 Å, c = 18.793 Å, β = 102.6 °
   W: 6 to 7 O at 1.79–2.12 Å
   O: 2 to 3 W at 1.79–2.12 Å
C) P1, 922.9 Å³ per formula unit, relative energy 265 meV/atom; a = 3.752 Å, b = 12.816 Å, c = 19.969 Å, α = 105.1 °, β = 95.1 °, γ = 90.2 °
   W: 4 to 6 O at 1.68–2.74 Å, 0 to 1 W at 2.73 Å
   O: 0 to 3 W at 1.68–2.74 Å, 0 to 1 O at 1.21 Å

---

Lowest-energy products of mixtures of solids, 0 K

WO3 + 2 Sm -> W + Sm2O3   -10.02 ± 0.12 eV
PtS + BaS: no products of lower energy found
CrF3 + TcF4: no products of lower energy found
SnI4 + BeI2: no products of lower energy found
Co2S3 + 3 Be -> 2 Co + 3 BeS   -5.43 ± 0.3 eV
7 CuO + 2 Tc -> Cu + 3 Cu2O + 2 TcO2   -3.51 ± 0.3 eV
BCl3 + VCl5: no products of lower energy found
GeBr2 + 2 NbBr5 -> GeBr4 + 2 NbBr4   -0.74 ± 0.11 eV
HfF4 + 4 Cs -> Hf + 4 CsF   -2.90 ± 0.18 eV
CdS + Ac2S3: no products of lower energy found